Relaxed crystal structures (computed, ±5 kJ/mol per atom)

LaPd3As2
Space group C2/m (No. 12), 36 atoms in the conventional cell
Cell: a = 16.640 Å, b = 4.118 Å, c = 9.996 Å, β = 108.01 °
La ×4 at 0.6553 0.5000 0.7023; neighbours 6 As at 3.14–3.24 Å, 11 Pd at 3.25–3.59 Å, 3 La at 4.12–4.50 Å
La ×2 at 0.0000 0.0000 0.0000; neighbours 6 As at 3.15–3.18 Å, 10 Pd at 3.20–3.72 Å, 4 La at 4.12–4.50 Å
As ×4 at 0.6986 0.5000 0.1285; neighbours 6 Pd at 2.50–2.60 Å, 3 La at 3.15–3.24 Å
As ×4 at 0.9641 0.5000 0.2169; neighbours 5 Pd at 2.52–2.76 Å, 4 La at 3.14–3.18 Å
As ×4 at 0.8640 0.5000 0.5474; neighbours 7 Pd at 2.40–2.67 Å, 2 La at 3.17 Å
Pd ×4 at 0.5457 0.5000 0.3361; neighbours 4 As at 2.55–2.60 Å, 5 Pd at 2.80–2.99 Å, 3 La at 3.21–3.55 Å
Pd ×4 at 0.7212 0.5000 0.3921; neighbours 4 As at 2.40–2.67 Å, 5 Pd at 2.80–2.92 Å, 3 La at 3.25–3.59 Å
Pd ×4 at 0.6277 0.0000 0.2042; neighbours 4 As at 2.44–2.76 Å, 5 Pd at 2.76–2.99 Å, 3 La at 3.20–3.44 Å
Pd ×2 at 0.0000 0.5000 0.5000; neighbours 4 As at 2.45–2.71 Å, 4 Pd at 2.88 Å, 4 La at 3.43 Å
Pd ×4 at 0.8209 0.5000 0.0333; neighbours 4 As at 2.50–2.58 Å, 3 Pd at 2.76–3.05 Å, 5 La at 3.28–3.72 Å
Volume 108.6 Å³ per formula unit, formation energy -552 kJ/mol

---

MoP2O7
Space group C2/c (No. 15), 80 atoms in the conventional cell
Cell: a = 9.786 Å, b = 8.193 Å, c = 13.174 Å, β = 111.70 °
Mo ×8 at 0.3523 0.7680 0.8518; neighbours 6 O at 1.97–2.04 Å
P ×8 at 0.1659 0.0838 0.8685; neighbours 4 O at 1.50–1.59 Å
P ×8 at 0.8752 0.5411 0.5733; neighbours 4 O at 1.51–1.59 Å
O ×8 at 0.7774 0.5883 0.6342; neighbours 1 P at 1.51 Å, 1 Mo at 2.00 Å
O ×8 at 0.0156 0.4586 0.6456; neighbours 1 P at 1.51 Å, 1 Mo at 2.02 Å
O ×8 at 0.2999 0.7253 0.6951; neighbours 1 P at 1.54 Å, 1 Mo at 1.97 Å
O ×8 at 0.2068 0.5950 0.5141; neighbours 2 P at 1.59 Å
O ×8 at 0.5223 0.6082 0.8828; neighbours 1 P at 1.50 Å, 1 Mo at 2.04 Å
O ×8 at 0.5960 0.8143 0.4887; neighbours 1 P at 1.52 Å, 1 Mo at 2.01 Å
O ×8 at 0.3227 0.4192 0.6785; neighbours 1 P at 1.51 Å, 1 Mo at 2.03 Å
Volume 122.7 Å³ per formula unit, formation energy -2190 kJ/mol

---

Ag2ZnP2S6
Space group C2/c (No. 15), 88 atoms in the conventional cell
Cell: a = 6.267 Å, b = 10.844 Å, c = 26.186 Å, β = 95.58 °
Zn ×8 at 0.1174 0.9259 0.1255; neighbours 6 S at 2.47–2.69 Å
Ag ×8 at 0.3634 0.9017 0.8161; neighbours 4 S at 2.47–3.24 Å
Ag ×8 at 0.3935 0.9156 0.9362; neighbours 4 S at 2.47–3.17 Å
P ×8 at 0.6353 0.2368 0.6674; neighbours 3 S at 2.03 Å, 1 P at 2.22 Å
P ×8 at 0.6123 0.2457 0.5822; neighbours 3 S at 2.03 Å, 1 P at 2.22 Å
S ×8 at 0.5965 0.1111 0.9430; neighbours 1 P at 2.03 Å, 2 Ag at 2.47–3.17 Å, 1 Zn at 2.69 Å
S ×8 at 0.4999 0.4163 0.5610; neighbours 1 P at 2.04 Å, 1 Zn at 2.47 Å, 1 Ag at 2.47 Å
S ×8 at 0.2480 0.9037 0.6929; neighbours 1 P at 2.03 Å, 2 Ag at 2.47–3.24 Å, 1 Zn at 2.63 Å
S ×8 at 0.8398 0.0967 0.6888; neighbours 1 P at 2.03 Å, 1 Ag at 2.47 Å, 1 Zn at 2.53 Å
S ×8 at 0.4134 0.7173 0.5621; neighbours 1 P at 2.03 Å, 1 Ag at 2.47 Å, 1 Zn at 2.53 Å
S ×8 at 0.6648 0.2045 0.8119; neighbours 1 P at 2.04 Å, 1 Ag at 2.47 Å, 1 Zn at 2.47 Å
Volume 221.4 Å³ per formula unit, formation energy -437 kJ/mol

---

Ce2RuZn4
Space group P4/nmm (No. 129), 14 atoms in the conventional cell, origin choice 2
Cell: a = 7.156 Å, c = 5.181 Å
Ce ×2 at 0.2500 0.2500 0.7756; neighbours 12 Zn at 3.14–3.26 Å, 4 Ce at 3.76 Å, 4 Ru at 3.85 Å
Ce ×2 at 0.7500 0.2500 0.0000; neighbours 2 Ru at 2.59 Å, 8 Zn at 3.01 Å, 8 Ce at 3.76–5.06 Å
Zn ×8 at 0.4351 0.4351 0.2899; neighbours 3 Zn at 2.54–2.65 Å, 2 Ru at 2.83 Å, 5 Ce at 3.01–3.26 Å
Ru ×2 at 0.2500 0.7500 0.5000; neighbours 6 Ce at 2.59–3.85 Å, 8 Zn at 2.83 Å
Volume 132.6 Å³ per formula unit, formation energy -269 kJ/mol

---

LiCo3SbP6O24
Space group P1 (No. 1), 35 atoms in the conventional cell
Cell: a = 8.198 Å, b = 8.207 Å, c = 8.325 Å, α = 60.88 °, β = 61.21 °, γ = 60.53 °
Li ×1 at 0.4941 0.5563 0.4758; neighbours 5 O at 2.15–2.27 Å
Co ×1 at 0.8704 0.8663 0.4143; neighbours 6 O at 1.81–1.86 Å
Co ×1 at 0.6391 0.6368 0.0604; neighbours 6 O at 1.77–1.90 Å
Co ×1 at 0.3697 0.3574 0.9210; neighbours 6 O at 1.90–2.08 Å
Sb ×1 at 0.1380 0.1346 0.5811; neighbours 6 O at 1.92–1.94 Å
P ×1 at 0.5473 0.9602 0.2450; neighbours 4 O at 1.50–1.56 Å
P ×1 at 0.2503 0.5520 0.2345; neighbours 4 O at 1.51–1.55 Å
P ×1 at 0.0414 0.7431 0.7347; neighbours 4 O at 1.51–1.56 Å
P ×1 at 0.9492 0.2589 0.2476; neighbours 4 O at 1.49–1.56 Å
P ×1 at 0.7545 0.4718 0.7450; neighbours 4 O at 1.50–1.58 Å
P ×1 at 0.4819 0.0215 0.7475; neighbours 4 O at 1.51–1.54 Å
O ×1 at 0.8544 0.6228 0.5988; neighbours 1 P at 1.50 Å, 1 Co at 1.86 Å
O ×1 at 0.4846 0.8193 0.9044; neighbours 1 P at 1.53 Å, 1 Co at 1.83 Å
O ×1 at 0.8482 0.7289 0.8927; neighbours 1 P at 1.51 Å, 1 Co at 1.84 Å
O ×1 at 0.7429 0.8559 0.2878; neighbours 1 P at 1.53 Å, 1 Co at 1.86 Å
O ×1 at 0.3738 0.9728 0.4384; neighbours 1 P at 1.56 Å, 1 Sb at 1.93 Å
O ×1 at 0.7105 0.4573 0.9576; neighbours 1 P at 1.58 Å, 1 Co at 1.77 Å
O ×1 at 0.5267 0.8078 0.2059; neighbours 1 P at 1.54 Å, 1 Co at 1.90 Å, 1 Li at 2.20 Å
O ×1 at 0.0945 0.7556 0.2421; neighbours 1 P at 1.53 Å, 1 Co at 1.83 Å
O ×1 at 0.0245 0.8455 0.5269; neighbours 1 P at 1.56 Å, 1 Co at 1.81 Å
O ×1 at 0.4357 0.5366 0.2547; neighbours 1 P at 1.55 Å, 1 Co at 1.88 Å, 1 Li at 2.20 Å
O ×1 at 0.0864 0.8903 0.7606; neighbours 1 P at 1.55 Å, 1 Sb at 1.93 Å
O ×1 at 0.7734 0.4540 0.2412; neighbours 1 P at 1.54 Å, 1 Co at 1.87 Å, 1 Li at 2.27 Å
O ×1 at 0.1850 0.3835 0.4075; neighbours 1 P at 1.52 Å, 1 Sb at 1.94 Å
O ×1 at 0.2180 0.5543 0.7298; neighbours 1 P at 1.52 Å, 1 Co at 2.03 Å, 1 Li at 2.23 Å
O ×1 at 0.8956 0.1065 0.2382; neighbours 1 P at 1.56 Å, 1 Co at 1.84 Å
O ×1 at 0.9621 0.2012 0.4479; neighbours 1 P at 1.54 Å, 1 Sb at 1.94 Å
O ×1 at 0.5752 0.4981 0.7137; neighbours 1 P at 1.51 Å, 1 Co at 2.08 Å, 1 Li at 2.15 Å
O ×1 at 0.9045 0.2619 0.7554; neighbours 1 P at 1.54 Å, 1 Sb at 1.92 Å
O ×1 at 0.5047 0.1648 0.7930; neighbours 1 P at 1.51 Å, 1 Co at 1.91 Å
O ×1 at 0.2836 0.5406 0.0452; neighbours 1 P at 1.51 Å, 1 Co at 1.90 Å
O ×1 at 0.6347 0.0094 0.5494; neighbours 1 P at 1.53 Å, 1 Co at 1.83 Å
O ×1 at 0.2743 0.1121 0.7291; neighbours 1 P at 1.54 Å, 1 Sb at 1.92 Å
O ×1 at 0.1391 0.2706 0.0874; neighbours 1 P at 1.49 Å, 1 Co at 1.96 Å
O ×1 at 0.5313 0.1617 0.0953; neighbours 1 P at 1.50 Å, 1 Co at 1.98 Å
Volume 403.9 Å³ per formula unit, formation energy -6340 kJ/mol

---

Fe5SiP
Space group Cm (No. 8), 84 atoms in the conventional cell
Cell: a = 6.772 Å, b = 11.516 Å, c = 12.189 Å, β = 90.67 °
Fe ×2 at 0.5041 0.5000 0.5541; neighbours 4 P at 2.32–2.38 Å, 9 Fe at 2.51–2.62 Å
Fe ×2 at 0.4954 0.5000 0.0499; neighbours 2 P at 2.29–2.38 Å, 2 Si at 2.41 Å, 9 Fe at 2.47–2.76 Å
Fe ×2 at 0.1129 0.5000 0.2940; neighbours 2 Si at 2.36 Å, 2 P at 2.40–2.72 Å, 9 Fe at 2.50–2.80 Å
Fe ×4 at 0.1857 0.8076 0.2951; neighbours 2 P at 2.36–2.60 Å, 2 Si at 2.36 Å, 9 Fe at 2.49–2.81 Å
Fe ×2 at 0.8734 0.5000 0.7896; neighbours 2 Si at 2.38 Å, 2 P at 2.47–2.52 Å, 9 Fe at 2.48–2.93 Å
Fe ×4 at 0.8221 0.1859 0.7853; neighbours 3 Si at 2.36–2.41 Å, 9 Fe at 2.46–2.72 Å, 1 P at 2.52 Å
Fe ×2 at 0.8030 0.5000 0.1760; neighbours 2 P at 2.20–2.28 Å, 2 Si at 2.32 Å, 8 Fe at 2.53–2.77 Å
Fe ×4 at 0.3336 0.6498 0.1770; neighbours 1 P at 2.23 Å, 3 Si at 2.37 Å, 9 Fe at 2.46–3.45 Å
Fe ×2 at 0.2005 0.5000 0.6746; neighbours 2 P at 2.26–2.28 Å, 2 Si at 2.34 Å, 8 Fe at 2.47–2.66 Å
Fe ×4 at 0.6594 0.3484 0.6758; neighbours 2 P at 2.22–2.31 Å, 2 Si at 2.36–2.38 Å, 9 Fe at 2.46–3.49 Å
Fe ×2 at 0.7349 0.5000 0.3845; neighbours 3 P at 2.30 Å, 10 Fe at 2.49–2.80 Å
Fe ×4 at 0.3804 0.6173 0.3828; neighbours 3 P at 2.31–2.33 Å, 10 Fe at 2.49–2.77 Å
Fe ×2 at 0.2750 0.5000 0.8809; neighbours 1 P at 2.26 Å, 2 Si at 2.37 Å, 10 Fe at 2.46–2.95 Å
Fe ×4 at 0.1381 0.8586 0.8862; neighbours 2 P at 2.37–2.48 Å, 2 Si at 2.42–2.77 Å, 10 Fe at 2.48–3.26 Å
Fe ×4 at 0.9988 0.6655 0.4217; neighbours 3 P at 2.39–2.42 Å, 9 Fe at 2.59–2.84 Å, 1 Si at 2.65 Å
Fe ×4 at 0.0005 0.3455 0.9129; neighbours 1 P at 2.37 Å, 3 Si at 2.41–2.57 Å, 9 Fe at 2.48–3.15 Å
Fe ×2 at 0.1235 0.5000 0.0708; neighbours 1 P at 2.31 Å, 8 Fe at 2.53–2.74 Å, 4 Si at 2.67–2.69 Å
Fe ×4 at 0.1657 0.8146 0.0872; neighbours 4 Si at 2.37–2.60 Å, 8 Fe at 2.46–3.15 Å, 2 P at 2.65–3.08 Å
Fe ×2 at 0.8823 0.5000 0.5729; neighbours 3 P at 2.28–2.61 Å, 8 Fe at 2.47–2.77 Å, 2 Si at 2.61 Å
Fe ×4 at 0.8183 0.1900 0.5736; neighbours 3 P at 2.26–2.60 Å, 8 Fe at 2.46–2.84 Å, 2 Si at 2.61–2.65 Å
Si ×4 at 0.8328 0.1723 0.9829; neighbours 11 Fe at 2.37–2.77 Å
Si ×4 at 0.9887 0.6671 0.2041; neighbours 10 Fe at 2.32–2.69 Å
Si ×4 at 0.0080 0.3339 0.7021; neighbours 10 Fe at 2.34–2.65 Å
P ×2 at 0.5039 0.5000 0.2448; neighbours 12 Fe at 2.20–3.08 Å
P ×2 at 0.5080 0.5000 0.7497; neighbours 10 Fe at 2.22–2.52 Å
P ×2 at 0.1796 0.5000 0.4876; neighbours 10 Fe at 2.28–2.60 Å
P ×4 at 0.1619 0.8369 0.4862; neighbours 10 Fe at 2.26–2.61 Å
P ×2 at 0.8147 0.5000 0.9889; neighbours 10 Fe at 2.28–2.65 Å
Volume 79.2 Å³ per formula unit, formation energy -148 kJ/mol

---

SrMnSnWO6
Space group F-43m (No. 216), 40 atoms in the conventional cell
Cell: a = 8.011 Å
Sr ×4 at 0.7500 0.7500 0.2500; neighbours 12 O at 2.83 Å
Mn ×4 at 0.0000 0.0000 0.0000; neighbours 6 O at 2.10 Å
Sn ×4 at 0.2500 0.7500 0.2500; neighbours 12 O at 2.83 Å
W ×4 at 0.5000 0.5000 0.5000; neighbours 6 O at 1.91 Å
O ×24 at 0.2619 0.5000 0.5000; neighbours 1 W at 1.91 Å, 1 Mn at 2.10 Å, 2 Sr at 2.83 Å, 2 Sn at 2.83 Å
Volume 128.5 Å³ per formula unit, formation energy -2175 kJ/mol

---

Fe11Si5
Space group Pm-3m (No. 221), 16 atoms in the conventional cell
Cell: a = 5.576 Å
Fe ×8 at 0.2531 0.7469 0.7469; neighbours 5 Si at 2.38–2.44 Å, 9 Fe at 2.42–2.82 Å
Fe ×3 at 0.5000 0.0000 0.0000; neighbours 8 Fe at 2.42 Å, 6 Si at 2.79 Å
Si ×1 at 0.5000 0.5000 0.5000; neighbours 8 Fe at 2.38 Å
Si ×3 at 0.0000 0.5000 0.5000; neighbours 12 Fe at 2.40–2.79 Å
Si ×1 at 0.0000 0.0000 0.0000; neighbours 14 Fe at 2.44–2.79 Å
Volume 173.4 Å³ per formula unit, formation energy -386 kJ/mol